# Crystal structures (calculated, ±3 kJ/mol per atom)

### RbSb2PO8
Space group C2/c (No. 15), 96 atoms in the conventional cell
Cell: a = 12.409 Å, b = 7.088 Å, c = 14.992 Å, β = 96.55 °
Rb ×8 at 0.0305 0.8815 0.8889
Sb ×8 at 0.2488 0.6291 0.7537
Sb ×8 at 0.3227 0.8696 0.5634
P ×8 at 0.1001 0.3896 0.6064
O ×8 at 0.8872 0.4471 0.3260
O ×8 at 0.8371 0.1843 0.6590
O ×8 at 0.8723 0.2011 0.8463
O ×8 at 0.1859 0.8799 0.7477
O ×8 at 0.3273 0.9225 0.9682
O ×8 at 0.9836 0.3715 0.5639
O ×8 at 0.1679 0.8342 0.5265
O ×8 at 0.1694 0.4210 0.3554
Volume 163.7 Å³ per formula unit, formation energy -2351 kJ/mol

### RbScP2O8
Space group P2_1/c (No. 14), 48 atoms in the conventional cell
Cell: a = 5.361 Å, b = 8.682 Å, c = 14.944 Å, β = 92.12 °
Rb ×4 at 0.7563 0.0397 0.6184
Sc ×4 at 0.7627 0.5299 0.6568
P ×4 at 0.2391 0.3325 0.5713
P ×4 at 0.7273 0.2732 0.8265
O ×4 at 0.4618 0.3914 0.6249
O ×4 at 0.2308 0.3835 0.4736
O ×4 at 0.9963 0.3543 0.6174
O ×4 at 0.7283 0.6569 0.9531
O ×4 at 0.7601 0.4341 0.7878
O ×4 at 0.9257 0.1592 0.8030
O ×4 at 0.4675 0.2108 0.8107
O ×4 at 0.7693 0.3324 0.9273
Volume 173.8 Å³ per formula unit, formation energy -2881 kJ/mol